Relaxed crystal structures (calculated, ±0.03 eV per atom)

### MgCe2Ti4O12
Space group P-1 (No. 2), 19 atoms in the conventional cell
Cell: a = 5.107 Å, b = 6.606 Å, c = 7.889 Å, α = 75.66 °, β = 77.38 °, γ = 72.81 °
Ce ×2 at 0.3317 0.7913 0.1659; neighbours 6 O at 2.34–2.49 Å
Mg ×1 at 0.0000 0.0000 0.5000; neighbours 6 O at 2.02–2.12 Å
Ti ×2 at 0.5060 0.8215 0.6622; neighbours 6 O at 1.88–2.06 Å
Ti ×2 at 0.9928 0.3436 0.1685; neighbours 6 O at 1.90–2.04 Å
O ×2 at 0.0398 0.6278 0.0821; neighbours 2 Ti at 1.90–1.98 Å, 1 Ce at 2.36 Å
O ×2 at 0.4110 0.8806 0.4278; neighbours 2 Ti at 1.93–2.06 Å, 1 Mg at 2.02 Å, 1 Ce at 2.43 Å
O ×2 at 0.3988 0.5614 0.7527; neighbours 2 Ti at 1.88–1.92 Å, 1 Ce at 2.34 Å
O ×2 at 0.1103 0.2959 0.3920; neighbours 2 Ti at 1.88–1.91 Å, 1 Mg at 2.12 Å
O ×2 at 0.6111 0.8362 0.8880; neighbours 2 Ti at 2.00–2.04 Å, 2 Ce at 2.34–2.49 Å
O ×2 at 0.8999 0.0519 0.2494; neighbours 2 Ti at 2.03 Å, 1 Mg at 2.07 Å, 1 Ce at 2.44 Å
Volume 243.3 Å³ per formula unit, formation energy -65.00 eV per formula unit

### MgCeZr7O16
Space group Pmm2 (No. 25), 25 atoms in the conventional cell
Cell: a = 7.074 Å, b = 7.619 Å, c = 5.514 Å
Ce ×1 at 0.0000 0.0000 0.0070; neighbours 8 O at 2.25–2.89 Å
Mg ×1 at 0.5000 0.0000 0.3832; neighbours 6 O at 1.93–2.10 Å
Zr ×4 at 0.2342 0.2834 0.5203; neighbours 7 O at 2.05–2.57 Å
Zr ×1 at 0.0000 0.5000 0.9903; neighbours 8 O at 2.07–2.70 Å
Zr ×1 at 0.5000 0.0000 0.9007; neighbours 6 O at 1.97–2.19 Å
Zr ×1 at 0.5000 0.5000 0.0260; neighbours 8 O at 2.07–2.52 Å
O ×2 at 0.2983 0.0000 0.1479; neighbours 1 Mg at 1.93 Å, 1 Zr at 1.97 Å, 1 Ce at 2.25 Å
O ×2 at 0.0000 0.2332 0.3120; neighbours 3 Zr at 2.05–2.70 Å, 1 Ce at 2.45 Å
O ×2 at 0.0000 0.2679 0.7941; neighbours 3 Zr at 2.07–2.24 Å, 1 Ce at 2.35 Å
O ×2 at 0.2784 0.0000 0.6233; neighbours 1 Mg at 2.05 Å, 3 Zr at 2.19–2.25 Å, 1 Ce at 2.89 Å
O ×2 at 0.2367 0.5000 0.2326; neighbours 4 Zr at 2.14–2.29 Å
O ×2 at 0.2596 0.5000 0.7484; neighbours 4 Zr at 2.08–2.29 Å
O ×2 at 0.5000 0.2756 0.3614; neighbours 3 Zr at 2.08–2.52 Å, 1 Mg at 2.10 Å
O ×2 at 0.5000 0.2662 0.8362; neighbours 4 Zr at 2.06–2.57 Å
Volume 297.2 Å³ per formula unit, formation energy -88.59 eV per formula unit

### MgCeZr7O16
Space group P-4m2 (No. 115), 25 atoms in the conventional cell
Cell: a = 7.375 Å, c = 5.381 Å
Ce ×1 at 0.0000 0.0000 0.5000; neighbours 8 O at 2.36–2.45 Å
Mg ×1 at 0.0000 0.0000 0.0000; neighbours 4 O at 1.91 Å
Zr ×4 at 0.7308 0.2692 0.0000; neighbours 8 O at 2.06–2.54 Å
Zr ×2 at 0.5000 0.0000 0.5126; neighbours 8 O at 1.99–2.66 Å
Zr ×1 at 0.5000 0.5000 0.5000; neighbours 8 O at 2.21–2.37 Å
O ×4 at 0.0000 0.2830 0.7065; neighbours 3 Zr at 1.99–2.54 Å, 1 Ce at 2.36 Å
O ×4 at 0.7724 0.0000 0.8312; neighbours 1 Mg at 1.91 Å, 3 Zr at 2.20–2.64 Å, 1 Ce at 2.45 Å
O ×4 at 0.5000 0.2270 0.7337; neighbours 4 Zr at 2.05–2.37 Å
O ×4 at 0.5000 0.2863 0.2127; neighbours 4 Zr at 2.06–2.66 Å
Volume 292.7 Å³ per formula unit, formation energy -87.07 eV per formula unit

Relaxed crystal structures (±0.05 eV per atom)

RbMg14Ce
Space group Amm2 (No. 38), 32 atoms in the conventional cell
Cell: a = 10.669 Å, b = 6.858 Å, c = 11.199 Å
Rb ×2 at 0.5000 0.0000 0.5749
Ce ×2 at 0.5000 0.5000 0.5870
Mg ×2 at 0.0000 0.5000 0.6940
Mg ×2 at 0.0000 0.0000 0.7014
Mg ×4 at 0.5000 0.2396 0.8285
Mg ×4 at 0.0000 0.2579 0.9375
Mg ×8 at 0.2248 0.2491 0.1171
Mg ×4 at 0.2512 0.5000 0.8515
Mg ×4 at 0.2509 0.0000 0.8716
Volume 409.7 Å³ per formula unit, formation energy 2.12 eV per formula unit

RbMg14Ce
Space group P-6m2 (No. 187), 16 atoms in the conventional cell
Cell: a = 6.763 Å, c = 10.524 Å
Rb ×1 at 0.6667 0.3333 0.5000
Ce ×1 at 0.6667 0.3333 0.0000
Mg ×3 at 0.6770 0.8385 0.0000
Mg ×3 at 0.6768 0.8384 0.5000
Mg ×6 at 0.8415 0.1585 0.2420
Mg ×2 at 0.3333 0.6667 0.2471
Volume 416.9 Å³ per formula unit, formation energy 1.88 eV per formula unit

MgCe4Rh
Space group F-43m (No. 216), 96 atoms in the conventional cell
Cell: a = 14.045 Å
Ce ×16 at 0.3464 0.3464 0.3464
Ce ×24 at 0.1897 0.5000 0.5000
Ce ×24 at 0.0628 0.2500 0.7500
Mg ×16 at 0.5786 0.0786 0.0786
Rh ×16 at 0.6419 0.1419 0.6419
Volume 173.2 Å³ per formula unit, formation energy -1.87 eV per formula unit
Same arrangement of atoms: Ce4PdCd, Ce4IrCd, MgTb4Rh, MgHo4Ru

MgCeRh
Space group P-62m (No. 189), 9 atoms in the conventional cell
Cell: a = 7.393 Å, c = 4.099 Å
Ce ×3 at 0.5842 0.0000 0.0000
Mg ×3 at 0.2379 0.0000 0.5000
Rh ×2 at 0.3333 0.6667 0.5000
Rh ×1 at 0.0000 0.0000 0.0000
Volume 64.7 Å³ per formula unit, formation energy -1.76 eV per formula unit

Mg2Ce3Rh4
Space group Amm2 (No. 38), 18 atoms in the conventional cell
Cell: a = 3.984 Å, b = 11.983 Å, c = 7.652 Å
Ce ×2 at 0.0000 0.0000 0.5853
Ce ×4 at 0.0000 0.1773 0.2133
Mg ×4 at 0.5000 0.3709 0.3780
Rh ×4 at 0.5000 0.1629 0.5220
Rh ×2 at 0.0000 0.0000 0.9601
Rh ×2 at 0.5000 0.0000 0.2286
Volume 182.7 Å³ per formula unit, formation energy -5.32 eV per formula unit

Mg5CeRu2
Space group P4_2/ncm (No. 138), 32 atoms in the conventional cell, origin choice 2
Cell: a = 9.569 Å, c = 7.202 Å
Ce ×4 at 0.2500 0.2500 0.5681
Mg ×4 at 0.0000 0.0000 0.0000
Mg ×16 at 0.5474 0.2003 0.8481
Ru ×8 at 0.0857 0.0857 0.6601
Volume 164.8 Å³ per formula unit, formation energy -1.41 eV per formula unit

MgCe2S4
Space group Pnma (No. 62), 28 atoms in the conventional cell
Cell: a = 13.881 Å, b = 8.243 Å, c = 6.619 Å
Ce ×4 at 0.5000 0.0000 0.0000
Ce ×4 at 0.7273 0.7500 0.4855
Mg ×4 at 0.5982 0.2500 0.4183
S ×8 at 0.6711 0.0197 0.2401
S ×4 at 0.5634 0.7500 0.7378
S ×4 at 0.5909 0.2500 0.7786
Volume 189.4 Å³ per formula unit, formation energy -15.11 eV per formula unit

MgCeS3
Space group C2/m (No. 12), 20 atoms in the conventional cell
Cell: a = 7.635 Å, b = 10.800 Å, c = 6.759 Å, β = 119.91 °
Ce ×4 at 0.6970 0.5000 0.7607
Mg ×4 at 0.0000 0.3260 0.5000
S ×8 at 0.9102 0.1529 0.6834
S ×4 at 0.9414 0.5000 0.2158
Volume 120.8 Å³ per formula unit, formation energy -7.55 eV per formula unit